## Relaxed crystal structures (calculated, ±0.03 eV per atom)

### Na2BiSiCO7
Space group P2_1/m (No. 11), 24 atoms in the conventional cell
Cell: a = 5.237 Å, b = 6.788 Å, c = 9.239 Å, β = 91.03 °
Na ×4 at 0.2626 0.0079 0.7845
Si ×2 at 0.7916 0.2500 0.5856
Bi ×2 at 0.7084 0.7500 0.6276
C ×2 at 0.7745 0.7500 0.9213
O ×2 at 0.1941 0.2500 0.9453
O ×2 at 0.5503 0.7500 0.8575
O ×2 at 0.9678 0.7500 0.8322
O ×4 at 0.6709 0.0618 0.6691
O ×2 at 0.2983 0.7500 0.5855
O ×2 at 0.1031 0.2500 0.5934
Volume 164.2 Å³ per formula unit, formation energy -23.09 eV per formula unit

---

### Bi2CO5
Space group Cmc2_1 (No. 36), 32 atoms in the conventional cell
Cell: a = 13.559 Å, b = 5.474 Å, c = 5.447 Å
Bi ×8 at 0.8418 0.2556 0.0100
C ×4 at 0.0000 0.2474 0.5200
O ×8 at 0.0827 0.3288 0.4354
O ×4 at 0.0000 0.9111 0.1900
O ×8 at 0.7503 0.0039 0.2446
Volume 101.1 Å³ per formula unit, formation energy -11.13 eV per formula unit

---

### Bi2CO5
Space group Fmm2 (No. 42), 32 atoms in the conventional cell
Cell: a = 5.394 Å, b = 13.924 Å, c = 5.524 Å
Bi ×8 at 0.0000 0.8388 0.0064
C ×4 at 0.0000 0.5000 0.0465
O ×4 at 0.0000 0.5000 0.2787
O ×8 at 0.0000 0.5815 0.9361
O ×8 at 0.7500 0.7500 0.2537
Volume 103.7 Å³ per formula unit, formation energy -10.84 eV per formula unit

---

### BiC3O9
Space group P2_1/c (No. 14), 52 atoms in the conventional cell
Cell: a = 8.802 Å, b = 9.000 Å, c = 10.706 Å, β = 105.01 °
Bi ×4 at 0.3268 0.1260 0.5731
C ×4 at 0.0306 0.9320 0.4689
C ×4 at 0.4482 0.3743 0.7895
C ×4 at 0.5783 0.3859 0.7178
O ×4 at 0.1733 0.9298 0.4704
O ×4 at 0.9329 0.8331 0.4213
O ×4 at 0.3415 0.2812 0.7549
O ×4 at 0.4587 0.4627 0.8828
O ×4 at 0.6834 0.4842 0.7603
O ×4 at 0.5720 0.3020 0.6260
O ×4 at 0.3224 0.6140 0.6080
O ×4 at 0.1739 0.4617 0.4750
O ×4 at 0.8043 0.0913 0.9780
Volume 204.8 Å³ per formula unit, formation energy -10.68 eV per formula unit


## Relaxed crystal structures (±0.05 eV per atom)

### HoCBi2
Space group P-1 (No. 2), 16 atoms in the conventional cell
Cell: a = 6.390 Å, b = 7.165 Å, c = 8.290 Å, α = 97.31 °, β = 90.08 °, γ = 94.20 °
Ho ×2 at 0.6306 0.2911 0.0263
Ho ×2 at 0.1273 0.7769 0.5039
Bi ×2 at 0.6084 0.9321 0.6894
Bi ×2 at 0.3389 0.4258 0.6274
Bi ×2 at 0.8927 0.8958 0.1676
Bi ×2 at 0.8671 0.5842 0.8075
C ×2 at 0.8012 0.2488 0.7713
C ×2 at 0.3102 0.3768 0.9249
Volume 93.9 Å³ per formula unit, formation energy 0.81 eV per formula unit

### K3BiCPO7
Space group P2_1/m (No. 11), 26 atoms in the conventional cell
Cell: a = 5.784 Å, b = 7.203 Å, c = 10.154 Å, β = 92.67 °
K ×2 at 0.2594 0.7500 0.4223
K ×4 at 0.7272 0.0042 0.2408
Bi ×2 at 0.2260 0.2500 0.1362
P ×2 at 0.1804 0.7500 0.0993
C ×2 at 0.2315 0.2500 0.4394
O ×2 at 0.7458 0.7500 0.4346
O ×2 at 0.4148 0.2500 0.3695
O ×2 at 0.0299 0.2500 0.3802
O ×4 at 0.2581 0.9214 0.1826
O ×2 at 0.9099 0.7500 0.0871
O ×2 at 0.7247 0.2500 0.0372
Volume 211.3 Å³ per formula unit, formation energy -26.01 eV per formula unit


## Crystal structures of Mg14BiCO16 (±5 kcal/mol)

A) P1, 369.7 Å³ per formula unit, energy above the lowest 0.0 kcal/mol
   Mg: 3 to 6 O at 1.89–2.49 Å
   Bi: 3 O at 2.10–2.79 Å
   C: 2 O at 1.29–1.32 Å
   O: 2 to 6 Mg at 1.89–2.49 Å, 0 to 1 C at 1.29–1.32 Å, 0 to 2 Bi at 2.10–2.79 Å

B) Pm, 329.2 Å³ per formula unit, energy above the lowest 20.6 kcal/mol
   Mg: 5 to 6 O at 1.99–2.57 Å
   Bi: 6 O at 2.14–2.37 Å
   C: 1 O at 1.21 Å
   O: 2 to 6 Mg at 1.99–2.57 Å, 0 to 2 Bi at 2.14–2.37 Å, 0 to 1 C at 1.21 Å


## Relaxed crystal structures (±5 kJ/mol per atom)

### Na4Bi2C4SO16
Space group Fddd (No. 70), 216 atoms in the conventional cell, origin choice 2
Cell: a = 13.931 Å, b = 14.231 Å, c = 15.191 Å
Na ×16 at 0.6250 0.8253 0.6250; neighbours 6 O at 2.32–2.49 Å
Na ×16 at 0.4230 0.6250 0.6250; neighbours 6 O at 2.29–2.68 Å
Bi ×16 at 0.7500 0.0000 0.7500; neighbours 6 O at 2.34–2.36 Å
C ×32 at 0.4774 0.7751 0.4638; neighbours 3 O at 1.28 Å
S ×8 at 0.3750 0.8750 0.8750; neighbours 4 O at 1.48 Å
O ×32 at 0.4841 0.8373 0.5248; neighbours 1 C at 1.28 Å, 1 Bi at 2.36 Å, 1 Na at 2.49 Å
O ×32 at 0.8132 0.8142 0.4298; neighbours 1 S at 1.48 Å, 2 Na at 2.29–2.32 Å
O ×32 at 0.5351 0.7768 0.3982; neighbours 1 C at 1.28 Å, 1 Bi at 2.34 Å, 1 Na at 2.40 Å
O ×32 at 0.6614 0.9615 0.5312; neighbours 1 C at 1.29 Å, 1 Bi at 2.36 Å, 2 Na at 2.46–2.68 Å
Volume 376.4 Å³ per formula unit, formation energy -4256 kJ/mol

### Er4Ir7Ge6
Space group Im-3m (No. 229), 34 atoms in the conventional cell
Cell: a = 8.271 Å
Er ×8 at 0.2500 0.2500 0.7500; neighbours 8 Ir at 2.92–3.58 Å, 6 Ge at 2.98 Å, 6 Er at 4.14 Å
Ge ×12 at 0.0000 0.0000 0.6832; neighbours 5 Ir at 2.56–2.62 Å, 4 Er at 2.98 Å
Ir ×12 at 0.5000 0.0000 0.7500; neighbours 4 Ge at 2.56 Å, 4 Ir at 2.92 Å, 4 Er at 2.92 Å
Ir ×2 at 0.0000 0.0000 0.0000; neighbours 6 Ge at 2.62 Å, 8 Er at 3.58 Å
Volume 282.9 Å³ per formula unit, formation energy -1557 kJ/mol
Same arrangement of atoms: Sc4Ru7Ge6, Tm4Ir7Ge6, Tb4Ir7Ge6, U4Ru7As6

### CSbNCl5
Space group P2_1/c (No. 14), 32 atoms in the conventional cell
Cell: a = 10.732 Å, b = 5.968 Å, c = 12.202 Å, β = 92.07 °
Sb ×4 at 0.2319 0.9875 0.6335; neighbours 5 Cl at 2.28–2.34 Å
C ×4 at 0.5384 0.0840 0.9813; neighbours 1 N at 1.15 Å, 1 C at 1.39 Å
N ×4 at 0.6024 0.2766 0.4501; neighbours 1 C at 1.15 Å
Cl ×4 at 0.2554 0.1779 0.4683; neighbours 1 Sb at 2.34 Å
Cl ×4 at 0.8987 0.2640 0.4585; neighbours 1 Sb at 2.32 Å
Cl ×4 at 0.4130 0.1688 0.7005; neighbours 1 Sb at 2.34 Å
Cl ×4 at 0.9130 0.7878 0.2901; neighbours 1 Sb at 2.28 Å
Cl ×4 at 0.2587 0.7324 0.7760; neighbours 1 Sb at 2.32 Å
Volume 195.2 Å³ per formula unit, formation energy -341 kJ/mol


## Crystal structures of Bi2C3N6 (±7 meV/atom)

A) C2/c, 179.8 Å³ per formula unit, relative energy 0 meV/atom
   Bi: 6 N at 2.24–2.72 Å
   C: 2 N at 1.22 Å
   C: 2 N at 1.19–1.27 Å
   N: 1 C at 1.22 Å, 2 Bi at 2.25–2.58 Å
   N: 1 C at 1.27 Å, 2 Bi at 2.24–2.26 Å
   N: 1 C at 1.19 Å, 2 Bi at 2.71 Å
B) R32, 204.5 Å³ per formula unit, relative energy 75 meV/atom
   Bi: 6 N at 2.30–2.63 Å
   C: 2 N at 1.23 Å
   N: 1 C at 1.23 Å, 2 Bi at 2.30–2.63 Å